Crystal structure (computed, ±0.03 eV per atom)

### Na3Sc2Hf2P5SO24
Space group P1 (No. 1), 111 atoms in the conventional cell
Cell: a = 8.793 Å, b = 8.812 Å, c = 22.284 Å, α = 89.76 °, β = 89.78 °, γ = 60.10 °
Na: neighbours 6 to 8 O at 2.32–2.95 Å
Hf: neighbours 6 O at 1.97–2.19 Å
Sc: neighbours 6 O at 1.99–2.15 Å
P: neighbours 4 O at 1.51–1.55 Å
S: neighbours 4 O at 1.45–1.48 Å
O: neighbours 0 to 1 S at 1.45–1.48 Å, 0 to 1 Hf at 1.97–2.19 Å, 0 to 1 P at 1.51–1.55 Å, 0 to 2 Na at 2.32–2.95 Å, 0 to 1 Sc at 1.99–2.15 Å
Volume 498.9 Å³ per formula unit, formation energy -108.84 eV per formula unit